Relaxed crystal structure (calculated, from a machine-learned potential, ±1.2 kcal/mol per atom)

AlH14NSeO14
Space group P-1 (No. 2), 62 atoms in the conventional cell
Cell: a = 6.052 Å, b = 7.784 Å, c = 12.183 Å, α = 91.20 °, β = 101.69 °, γ = 96.54 °
Al ×2 at 0.4128 0.7451 0.7817; neighbours 6 O at 1.86–1.90 Å
H ×2 at 0.6495 0.8076 0.9774; neighbours 1 O at 0.99 Å
H ×2 at 0.4057 0.4480 0.8684; neighbours 1 O at 0.98 Å
H ×2 at 0.6381 0.9895 0.9192; neighbours 1 O at 0.98 Å
H ×2 at 0.6946 0.7394 0.6505; neighbours 1 O at 0.99 Å
H ×2 at 0.1635 0.7351 0.9264; neighbours 1 O at 0.99 Å
H ×2 at 0.2248 0.6677 0.5761; neighbours 1 O at 0.99 Å
H ×2 at 0.3321 0.9980 0.6520; neighbours 1 O at 0.99 Å
H ×2 at 0.7783 0.8935 0.7446; neighbours 1 O at 0.98 Å
H ×2 at 0.1909 0.0043 0.7470; neighbours 1 O at 0.98 Å
H ×2 at 0.1941 0.8515 0.4270; neighbours 1 O at 0.96 Å
H ×2 at 0.2845 0.4989 0.6429; neighbours 1 O at 0.99 Å
H ×2 at 0.0434 0.6030 0.8218; neighbours 1 O at 0.98 Å
H ×2 at 0.1749 0.6618 0.3830; neighbours 1 O at 0.97 Å
H ×2 at 0.6333 0.4839 0.8199; neighbours 1 O at 0.98 Å
Se ×2 at 0.9593 0.2449 0.8517; neighbours 4 O at 1.64 Å
N ×2 at 0.6955 0.7556 0.4566; neighbours 3 O at 1.25 Å
O ×2 at 0.2556 0.6207 0.6521; neighbours 2 H at 0.99 Å, 1 Al at 1.86 Å
O ×2 at 0.5100 0.5379 0.8432; neighbours 2 H at 0.98 Å, 1 Al at 1.90 Å
O ×2 at 0.3176 0.9522 0.7254; neighbours 2 H at 0.98 Å, 1 Al at 1.87 Å
O ×2 at 0.6781 0.7839 0.7251; neighbours 2 H at 0.98 Å, 1 Al at 1.87 Å
O ×2 at 0.5650 0.8693 0.9155; neighbours 2 H at 0.98 Å, 1 Al at 1.89 Å
O ×2 at 0.1554 0.7051 0.8466; neighbours 2 H at 0.98 Å, 1 Al at 1.88 Å
O ×2 at 0.9498 0.0807 0.7640; neighbours 1 Se at 1.64 Å
O ×2 at 0.2209 0.3029 0.9188; neighbours 1 Se at 1.64 Å
O ×2 at 0.8683 0.4110 0.7824; neighbours 1 Se at 1.65 Å
O ×2 at 0.7961 0.1886 0.9401; neighbours 1 Se at 1.64 Å
O ×2 at 0.6997 0.9142 0.4771; neighbours 1 N at 1.25 Å
O ×2 at 0.6633 0.6999 0.3571; neighbours 1 N at 1.25 Å
O ×2 at 0.7227 0.6534 0.5343; neighbours 1 N at 1.25 Å
O ×2 at 0.1919 0.7340 0.4504; neighbours 2 H at 0.96 Å
Volume 278.9 Å³ per formula unit, formation energy -851 kcal/mol


Relaxed crystal structures (±0.05 eV per atom)

### Ho3CrB7
Space group Cmcm (No. 63), 44 atoms in the conventional cell
Cell: a = 3.407 Å, b = 15.672 Å, c = 9.262 Å
Ho ×8 at 0.0000 0.3945 0.0603
Ho ×4 at 0.5000 0.2424 0.2500
Cr ×4 at 0.0000 0.4470 0.7500
B ×8 at 0.5000 0.2729 0.5326
B ×8 at 0.5000 0.4795 0.9049
B ×4 at 0.0000 0.0427 0.7500
B ×8 at 0.5000 0.3689 0.6509
Volume 123.6 Å³ per formula unit, formation energy -7.45 eV per formula unit

---

### Sr4ZrN4
Space group P-1 (No. 2), 18 atoms in the conventional cell
Cell: a = 6.450 Å, b = 6.456 Å, c = 9.648 Å, α = 71.54 °, β = 79.52 °, γ = 67.73 °
Sr ×2 at 0.7611 0.5898 0.1784
Sr ×2 at 0.7454 0.2366 0.9805
Sr ×2 at 0.7300 0.4798 0.5722
Sr ×2 at 0.2325 0.9551 0.6074
Zr ×2 at 0.7146 0.8490 0.7589
N ×2 at 0.9707 0.7054 0.6137
N ×2 at 0.8745 0.8376 0.9330
N ×2 at 0.5156 0.6379 0.8043
N ×2 at 0.4856 0.8219 0.3676
Volume 175.9 Å³ per formula unit, formation energy -9.35 eV per formula unit

---

### TlCr2FeO8
Space group C2/m (No. 12), 24 atoms in the conventional cell
Cell: a = 8.566 Å, b = 5.518 Å, c = 7.723 Å, β = 96.46 °
Tl ×2 at 0.5000 0.5000 0.5000
Cr ×4 at 0.3814 0.0000 0.2031
Fe ×2 at 0.5000 0.5000 0.0000
O ×4 at 0.3233 0.0000 0.3941
O ×8 at 0.4896 0.2500 0.1835
O ×4 at 0.2320 0.0000 0.0496
Volume 181.4 Å³ per formula unit, formation energy -18.91 eV per formula unit

---

### Li5V3P8O29
Space group P1 (No. 1), 90 atoms in the conventional cell
Cell: a = 9.515 Å, b = 9.580 Å, c = 13.926 Å, α = 90.02 °, β = 90.05 °, γ = 119.37 °
Li: neighbours 4 to 6 O at 1.81–2.49 Å
V: neighbours 6 O at 1.73–2.02 Å
P: neighbours 4 O at 1.45–1.64 Å
O: neighbours 1 to 2 P at 1.45–1.64 Å, 0 to 2 Li at 1.81–2.49 Å, 0 to 1 V at 1.73–2.02 Å
Volume 553.1 Å³ per formula unit, formation energy -111.37 eV per formula unit

---

### RhSbTe
Space group P2_13 (No. 198), 12 atoms in the conventional cell
Cell: a = 6.377 Å
Sb ×4 at 0.1270 0.8730 0.3730
Te ×4 at 0.8736 0.1264 0.6264
Rh ×4 at 0.5019 0.4981 0.9981
Volume 64.8 Å³ per formula unit, formation energy -1.80 eV per formula unit

---

### PdAuSn2
Space group P-3m1 (No. 164), 4 atoms in the conventional cell
Cell: a = 4.139 Å, c = 5.531 Å
Sn ×2 at 0.3333 0.6667 0.7353
Pd ×1 at 0.0000 0.0000 0.5000
Au ×1 at 0.0000 0.0000 0.0000
Volume 82.0 Å³ per formula unit, formation energy -1.46 eV per formula unit